## Crystal structures (computed, ±0.03 eV/atom)

### Sn2P2O7
Space group P-1 (No. 2), 22 atoms in the conventional cell
Cell: a = 7.088 Å, b = 7.162 Å, c = 8.484 Å, α = 98.39 °, β = 107.14 °, γ = 116.76 °
Sn ×2 at 0.3251 0.1202 0.8787; neighbours 4 O at 2.10–2.64 Å
Sn ×2 at 0.9465 0.3150 0.6708; neighbours 4 O at 2.11–2.86 Å
P ×2 at 0.4644 0.1817 0.3112; neighbours 4 O at 1.50–1.60 Å
P ×2 at 0.8380 0.6624 0.8356; neighbours 4 O at 1.51–1.60 Å
O ×2 at 0.3029 0.0138 0.3690; neighbours 1 P at 1.50 Å, 1 Sn at 2.11 Å
O ×2 at 0.4453 0.0839 0.1292; neighbours 1 P at 1.54 Å, 2 Sn at 2.15–2.64 Å
O ×2 at 0.3939 0.3637 0.2969; neighbours 2 P at 1.60 Å
O ×2 at 0.7902 0.4285 0.8054; neighbours 1 P at 1.52 Å, 1 Sn at 2.12 Å
O ×2 at 0.7137 0.3082 0.4399; neighbours 1 P at 1.51 Å, 1 Sn at 2.13 Å
O ×2 at 0.1282 0.2316 0.9826; neighbours 1 P at 1.51 Å, 2 Sn at 2.21–2.86 Å
O ×2 at 0.9656 0.2019 0.2142; neighbours 1 P at 1.52 Å, 1 Sn at 2.10 Å
Volume 173.7 Å³ per formula unit, formation energy -2.164 eV/atom

### Sn4P3O12
Space group P3 (No. 143), 38 atoms in the conventional cell
Cell: a = 9.522 Å, c = 6.881 Å
Sn ×3 at 0.0963 0.6846 0.7149; neighbours 6 O at 2.08–2.87 Å
Sn ×1 at 0.0000 0.0000 0.4280; neighbours 6 O at 2.04–2.60 Å
Sn ×3 at 0.0761 0.4248 0.2163; neighbours 5 O at 2.12–2.91 Å
Sn ×1 at 0.6667 0.3333 0.9192; neighbours 6 O at 2.05–2.76 Å
P ×3 at 0.7230 0.0790 0.2541; neighbours 4 O at 1.52–1.55 Å
P ×3 at 0.7497 0.6910 0.7689; neighbours 4 O at 1.52–1.56 Å
O ×3 at 0.9974 0.5865 0.0971; neighbours 1 P at 1.55 Å, 2 Sn at 2.18–2.79 Å
O ×3 at 0.4384 0.1767 0.2055; neighbours 1 P at 1.54 Å, 2 Sn at 2.12–2.76 Å
O ×3 at 0.4973 0.1485 0.7500; neighbours 1 P at 1.56 Å, 2 Sn at 2.05–2.87 Å
O ×3 at 0.2254 0.9583 0.5844; neighbours 1 P at 1.55 Å, 3 Sn at 2.43–2.88 Å
O ×3 at 0.9978 0.8297 0.2464; neighbours 1 P at 1.54 Å, 1 Sn at 2.04 Å
O ×3 at 0.8208 0.0732 0.8071; neighbours 1 P at 1.52 Å, 1 Sn at 2.08 Å
O ×3 at 0.6413 0.0483 0.4515; neighbours 1 P at 1.52 Å, 2 Sn at 2.18–2.91 Å
O ×3 at 0.2614 0.9309 0.9308; neighbours 1 P at 1.54 Å, 2 Sn at 2.15–2.55 Å
Volume 270.2 Å³ per formula unit, formation energy -2.037 eV/atom

### SnP3O9
Space group P-1 (No. 2), 52 atoms in the conventional cell
Cell: a = 8.782 Å, b = 9.963 Å, c = 10.597 Å, α = 109.22 °, β = 106.35 °, γ = 108.06 °
Sn ×2 at 0.0481 0.5312 0.2725; neighbours 6 O at 1.98–2.05 Å
Sn ×2 at 0.0612 0.9512 0.8148; neighbours 5 O at 2.14–2.79 Å
P ×2 at 0.7548 0.3680 0.3799; neighbours 4 O at 1.50–1.57 Å
P ×2 at 0.2500 0.6214 0.0808; neighbours 4 O at 1.50–1.58 Å
P ×2 at 0.3809 0.1550 0.1666; neighbours 4 O at 1.46–1.65 Å
P ×2 at 0.6327 0.8321 0.2685; neighbours 4 O at 1.44–1.64 Å
P ×2 at 0.8088 0.6789 0.3911; neighbours 4 O at 1.45–1.62 Å
P ×2 at 0.2029 0.3240 0.0978; neighbours 4 O at 1.48–1.59 Å
O ×2 at 0.3648 0.3151 0.6955; neighbours 2 P at 1.57–1.64 Å
O ×2 at 0.3719 0.0427 0.6174; neighbours 1 P at 1.44 Å
O ×2 at 0.0749 0.1842 0.4651; neighbours 1 P at 1.45 Å, 1 Sn at 2.53 Å
O ×2 at 0.8924 0.6379 0.2843; neighbours 1 P at 1.53 Å, 1 Sn at 1.98 Å
O ×2 at 0.7006 0.8642 0.7338; neighbours 1 P at 1.46 Å, 1 Sn at 2.79 Å
O ×2 at 0.7738 0.3417 0.5139; neighbours 1 P at 1.50 Å, 1 Sn at 2.02 Å
O ×2 at 0.9107 0.3854 0.3416; neighbours 1 P at 1.51 Å, 1 Sn at 2.05 Å
O ×2 at 0.7567 0.5491 0.9625; neighbours 2 P at 1.58 Å
O ×2 at 0.3201 0.0274 0.0169; neighbours 1 P at 1.48 Å, 1 Sn at 2.33 Å
O ×2 at 0.2801 0.4820 0.5964; neighbours 2 P at 1.57–1.62 Å
O ×2 at 0.0565 0.1688 0.9801; neighbours 1 P at 1.48 Å, 1 Sn at 2.32 Å
O ×2 at 0.1311 0.6155 0.9443; neighbours 1 P at 1.50 Å, 1 Sn at 2.05 Å
O ×2 at 0.2351 0.1408 0.7951; neighbours 1 P at 1.50 Å, 1 Sn at 2.14 Å
O ×2 at 0.5937 0.2235 0.2437; neighbours 2 P at 1.54–1.62 Å
O ×2 at 0.8000 0.3319 0.7920; neighbours 1 P at 1.51 Å, 1 Sn at 2.03 Å
O ×2 at 0.6182 0.6863 0.8518; neighbours 2 P at 1.56–1.65 Å
O ×2 at 0.8250 0.6031 0.7652; neighbours 1 P at 1.52 Å, 1 Sn at 2.00 Å
O ×2 at 0.5580 0.2697 0.8789; neighbours 2 P at 1.54–1.64 Å
Volume 188.1 Å³ per formula unit, formation energy -2.243 eV/atom

### SnP2O7
Space group P-1 (No. 2), 20 atoms in the conventional cell
Cell: a = 5.088 Å, b = 6.700 Å, c = 8.312 Å, α = 68.83 °, β = 88.53 °, γ = 88.58 °
Sn ×2 at 0.2419 0.2069 0.7298; neighbours 6 O at 2.00–2.02 Å
P ×2 at 0.2452 0.1171 0.1647; neighbours 4 O at 1.50–1.58 Å
P ×2 at 0.2786 0.4549 0.3099; neighbours 4 O at 1.51–1.58 Å
O ×2 at 0.1787 0.2879 0.4757; neighbours 1 P at 1.51 Å, 1 Sn at 2.01 Å
O ×2 at 0.0376 0.9376 0.7784; neighbours 1 P at 1.51 Å, 1 Sn at 2.01 Å
O ×2 at 0.0967 0.6463 0.2391; neighbours 1 P at 1.51 Å, 1 Sn at 2.02 Å
O ×2 at 0.2872 0.3488 0.1679; neighbours 2 P at 1.58 Å
O ×2 at 0.3024 0.1412 0.9811; neighbours 1 P at 1.50 Å, 1 Sn at 2.00 Å
O ×2 at 0.4366 0.9646 0.2888; neighbours 1 P at 1.52 Å, 1 Sn at 2.01 Å
O ×2 at 0.4419 0.4806 0.6773; neighbours 1 P at 1.51 Å, 1 Sn at 2.02 Å
Volume 132.1 Å³ per formula unit, formation energy -2.366 eV/atom

### SnP4O12
Space group C2/c (No. 15), 68 atoms in the conventional cell
Cell: a = 15.359 Å, b = 7.033 Å, c = 8.838 Å, β = 124.33 °
Sn ×4 at 0.5000 0.2818 0.2500; neighbours 8 O at 2.07–2.27 Å
P ×8 at 0.8600 0.8697 0.8155; neighbours 4 O at 1.46–1.59 Å
P ×8 at 0.8645 0.4750 0.8738; neighbours 4 O at 1.48–1.59 Å
O ×8 at 0.8490 0.6541 0.7519; neighbours 2 P at 1.59 Å
O ×8 at 0.7514 0.4509 0.8367; neighbours 2 P at 1.57 Å
O ×8 at 0.4420 0.4618 0.8051; neighbours 1 P at 1.46 Å, 1 Sn at 2.18 Å
O ×8 at 0.6280 0.3692 0.5035; neighbours 1 P at 1.50 Å, 1 Sn at 2.07 Å
O ×8 at 0.8847 0.3053 0.7953; neighbours 1 P at 1.50 Å, 1 Sn at 2.11 Å
O ×8 at 0.4375 0.9821 0.5717; neighbours 1 P at 1.48 Å, 1 Sn at 2.27 Å
Volume 197.1 Å³ per formula unit, formation energy -2.284 eV/atom

### SnPO3
Space group Cc (No. 9), 20 atoms in the conventional cell
Cell: a = 7.024 Å, b = 12.055 Å, c = 4.680 Å, β = 122.79 °
Sn ×4 at 0.5305 0.8671 0.3118; neighbours 5 O at 2.14–2.90 Å
P ×4 at 0.9309 0.8632 0.1552; neighbours 3 O at 1.53–1.55 Å
O ×4 at 0.8294 0.8071 0.3410; neighbours 1 P at 1.55 Å, 2 Sn at 2.15–2.81 Å
O ×4 at 0.0700 0.7812 0.0919; neighbours 1 P at 1.53 Å, 1 Sn at 2.14 Å
O ×4 at 0.7512 0.9263 0.8370; neighbours 1 P at 1.53 Å, 2 Sn at 2.20–2.90 Å
Volume 83.3 Å³ per formula unit, formation energy -1.662 eV/atom

### SnP4O11
Space group P-1 (No. 2), 64 atoms in the conventional cell
Cell: a = 9.722 Å, b = 9.733 Å, c = 10.205 Å, α = 72.12 °, β = 72.44 °, γ = 87.14 °
Sn ×2 at 0.2228 0.2776 0.9639; neighbours 5 O at 2.19–2.83 Å
Sn ×2 at 0.7203 0.2963 0.5151; neighbours 5 O at 2.23–2.54 Å
P ×2 at 0.0473 0.4419 0.2443; neighbours 4 O at 1.46–1.63 Å
P ×2 at 0.2133 0.0226 0.6024; neighbours 4 O at 1.46–1.58 Å
P ×2 at 0.1444 0.7314 0.0707; neighbours 4 O at 1.45–1.60 Å
P ×2 at 0.5500 0.2611 0.0790; neighbours 4 O at 1.46–1.57 Å
P ×2 at 0.2119 0.3211 0.4512; neighbours 4 O at 1.45–1.61 Å
P ×2 at 0.4274 0.0416 0.7511; neighbours 4 O at 1.47–1.62 Å
P ×2 at 0.0788 0.9477 0.2287; neighbours 4 O at 1.46–1.62 Å
P ×2 at 0.5111 0.4197 0.2853; neighbours 4 O at 1.46–1.64 Å
O ×2 at 0.8914 0.2796 0.0537; neighbours 1 P at 1.45 Å
O ×2 at 0.1482 0.0946 0.1612; neighbours 1 P at 1.48 Å, 1 Sn at 2.19 Å
O ×2 at 0.0947 0.0380 0.7374; neighbours 2 P at 1.55–1.62 Å
O ×2 at 0.1610 0.3999 0.1317; neighbours 1 P at 1.48 Å, 1 Sn at 2.30 Å
O ×2 at 0.0805 0.6127 0.2183; neighbours 2 P at 1.56–1.63 Å
O ×2 at 0.4186 0.2541 0.0403; neighbours 1 P at 1.46 Å, 1 Sn at 2.24 Å
O ×2 at 0.2036 0.1520 0.4676; neighbours 2 P at 1.58–1.61 Å
O ×2 at 0.5653 0.1325 0.2069; neighbours 2 P at 1.54–1.62 Å
O ×2 at 0.0801 0.3792 0.3978; neighbours 2 P at 1.55–1.62 Å
O ×2 at 0.3571 0.0600 0.6229; neighbours 2 P at 1.55–1.61 Å
O ×2 at 0.0988 0.8763 0.1023; neighbours 2 P at 1.55–1.60 Å
O ×2 at 0.3137 0.7296 0.0544; neighbours 2 P at 1.57–1.60 Å
O ×2 at 0.3272 0.0769 0.8751; neighbours 1 P at 1.47 Å, 1 Sn at 2.45 Å
O ×2 at 0.3426 0.3811 0.3123; neighbours 2 P at 1.56–1.62 Å
O ×2 at 0.5699 0.3943 0.1267; neighbours 2 P at 1.56–1.64 Å
O ×2 at 0.7956 0.1159 0.4224; neighbours 1 P at 1.46 Å, 1 Sn at 2.23 Å
O ×2 at 0.2162 0.3490 0.5813; neighbours 1 P at 1.45 Å
O ×2 at 0.1079 0.8466 0.3558; neighbours 1 P at 1.46 Å, 1 Sn at 2.54 Å
O ×2 at 0.5621 0.3037 0.3910; neighbours 1 P at 1.48 Å, 1 Sn at 2.25 Å
O ×2 at 0.5757 0.1045 0.6813; neighbours 1 P at 1.47 Å, 1 Sn at 2.28 Å
O ×2 at 0.1078 0.5848 0.7255; neighbours 1 P at 1.46 Å, 1 Sn at 2.48 Å
O ×2 at 0.4652 0.4266 0.7371; neighbours 1 P at 1.46 Å, 1 Sn at 2.83 Å
Volume 218.8 Å³ per formula unit, formation energy -2.238 eV/atom

### Sn2P2O9
Space group Pnma (No. 62), 52 atoms in the conventional cell
Cell: a = 14.219 Å, b = 6.472 Å, c = 7.864 Å
Sn ×4 at 0.3762 0.2500 0.3537; neighbours 6 O at 2.01–2.06 Å
Sn ×4 at 0.5000 0.0000 0.0000; neighbours 6 O at 1.98–2.13 Å
P ×4 at 0.4402 0.7500 0.3517; neighbours 4 O at 1.50–1.60 Å
P ×4 at 0.1936 0.2500 0.4172; neighbours 4 O at 1.54 Å
O ×8 at 0.8674 0.5556 0.5607; neighbours 1 P at 1.54 Å, 1 Sn at 1.98 Å
O ×4 at 0.9971 0.7500 0.3241; neighbours 1 P at 1.60 Å, 2 Sn at 2.13 Å
O ×4 at 0.4589 0.2500 0.1424; neighbours 3 Sn at 2.04–2.05 Å
O ×4 at 0.2445 0.2500 0.2441; neighbours 1 P at 1.54 Å, 1 Sn at 2.06 Å
O ×8 at 0.8796 0.9401 0.1535; neighbours 1 P at 1.50 Å, 1 Sn at 2.01 Å
O ×4 at 0.4903 0.2500 0.5046; neighbours 1 P at 1.50 Å, 1 Sn at 2.01 Å
O ×4 at 0.2227 0.7500 0.0426; neighbours 1 P at 1.55 Å, 1 Sn at 2.05 Å
Volume 180.9 Å³ per formula unit, formation energy -2.199 eV/atom

---

## Crystal structures (±0.7 kcal/mol per atom)

SnP4O12
Space group Pbcn (No. 60), 68 atoms in the conventional cell
Cell: a = 13.143 Å, b = 7.747 Å, c = 9.054 Å
Sn ×4; neighbours 6 O at 1.98–2.06 Å
P ×8; neighbours 4 O at 1.44–1.62 Å
P ×8; neighbours 4 O at 1.50–1.56 Å
O ×8; neighbours 1 P at 1.51 Å, 1 Sn at 1.98 Å
O ×8; neighbours 1 P at 1.50 Å, 1 Sn at 2.06 Å
O ×8; neighbours 1 P at 1.44 Å
O ×8; neighbours 1 P at 1.50 Å, 1 Sn at 2.02 Å
O ×8; neighbours 2 P at 1.56–1.61 Å
O ×8; neighbours 2 P at 1.56–1.62 Å
Volume 230.5 Å³ per formula unit, formation energy -900 kcal/mol

---

Sn3P4O14
Space group P2_1/c (No. 14), 42 atoms in the conventional cell
Cell: a = 9.113 Å, b = 8.790 Å, c = 7.675 Å, β = 106.82 °
Sn ×4; neighbours 3 O at 2.16–2.18 Å
Sn ×2; neighbours 6 O at 2.00–2.07 Å
P ×4; neighbours 4 O at 1.50–1.61 Å
P ×4; neighbours 4 O at 1.50–1.62 Å
O ×4; neighbours 1 P at 1.54 Å, 1 Sn at 2.00 Å
O ×4; neighbours 1 P at 1.53 Å, 1 Sn at 2.03 Å
O ×4; neighbours 1 P at 1.50 Å, 1 Sn at 2.18 Å
O ×4; neighbours 1 P at 1.52 Å, 1 Sn at 2.07 Å
O ×4; neighbours 2 P at 1.61 Å
O ×4; neighbours 1 P at 1.51 Å, 1 Sn at 2.16 Å
O ×4; neighbours 1 P at 1.50 Å, 1 Sn at 2.18 Å
Volume 294.2 Å³ per formula unit, formation energy -1081 kcal/mol

---

Sn2PO5
Space group P2_1/c (No. 14), 32 atoms in the conventional cell
Cell: a = 6.441 Å, b = 7.266 Å, c = 10.612 Å, β = 111.48 °
Sn ×4; neighbours 4 O at 2.10–2.38 Å
Sn ×4; neighbours 5 O at 2.02–2.51 Å
P ×4; neighbours 4 O at 1.52–1.55 Å
O ×4; neighbours 1 P at 1.54 Å, 1 Sn at 2.02 Å
O ×4; neighbours 1 P at 1.54 Å, 2 Sn at 2.15–2.38 Å
O ×4; neighbours 1 P at 1.55 Å, 2 Sn at 2.21–2.51 Å
O ×4; neighbours 1 P at 1.52 Å, 1 Sn at 2.20 Å
O ×4; neighbours 3 Sn at 2.02–2.12 Å
Volume 115.5 Å³ per formula unit, formation energy -358 kcal/mol

---

Sn2P3O10
Space group P2_1/c (No. 14), 60 atoms in the conventional cell
Cell: a = 12.104 Å, b = 8.330 Å, c = 9.605 Å, β = 109.17 °
Sn ×4; neighbours 5 O at 2.02–2.41 Å
Sn ×4; neighbours 5 O at 2.15–2.84 Å
P ×4; neighbours 4 O at 1.51–1.61 Å
P ×4; neighbours 4 O at 1.50–1.63 Å
P ×4; neighbours 4 O at 1.48–1.59 Å
O ×4; neighbours 2 P at 1.59–1.63 Å
O ×4; neighbours 1 P at 1.52 Å, 2 Sn at 2.41–2.83 Å
O ×4; neighbours 1 P at 1.50 Å, 1 Sn at 2.27 Å
O ×4; neighbours 1 P at 1.48 Å, 1 Sn at 2.15 Å
O ×4; neighbours 1 P at 1.49 Å, 1 Sn at 2.15 Å
O ×4; neighbours 1 P at 1.54 Å, 2 Sn at 2.16–2.84 Å
O ×4; neighbours 1 P at 1.51 Å, 1 Sn at 2.05 Å
O ×4; neighbours 1 P at 1.51 Å, 1 Sn at 2.11 Å
O ×4; neighbours 1 P at 1.51 Å, 1 Sn at 2.02 Å
O ×4; neighbours 2 P at 1.58–1.61 Å
Volume 228.7 Å³ per formula unit, formation energy -730 kcal/mol

---

SnP2O6
Space group P-1 (No. 2), 36 atoms in the conventional cell
Cell: a = 5.426 Å, b = 7.001 Å, c = 13.894 Å, α = 89.84 °, β = 87.77 °, γ = 76.48 °
Sn ×2; neighbours 4 O at 2.15–2.45 Å
Sn ×2; neighbours 5 O at 2.17–2.82 Å
P ×2; neighbours 4 O at 1.49–1.58 Å
P ×2; neighbours 4 O at 1.48–1.59 Å
P ×2; neighbours 4 O at 1.47–1.60 Å
P ×2; neighbours 4 O at 1.48–1.59 Å
O ×2; neighbours 1 P at 1.48 Å, 1 Sn at 2.45 Å
O ×2; neighbours 2 P at 1.58 Å
O ×2; neighbours 1 P at 1.49 Å, 1 Sn at 2.17 Å
O ×2; neighbours 1 P at 1.50 Å, 1 Sn at 2.17 Å
O ×2; neighbours 1 P at 1.49 Å, 1 Sn at 2.20 Å
O ×2; neighbours 2 P at 1.58 Å
O ×2; neighbours 1 P at 1.50 Å, 1 Sn at 2.22 Å
O ×2; neighbours 1 P at 1.49 Å, 1 Sn at 2.15 Å
O ×2; neighbours 2 P at 1.58 Å
O ×2; neighbours 2 P at 1.59 Å
O ×2; neighbours 1 P at 1.47 Å, 2 Sn at 2.66–2.82 Å
O ×2; neighbours 1 P at 1.48 Å, 1 Sn at 2.24 Å
Volume 128.2 Å³ per formula unit, formation energy -464 kcal/mol

---

Sn3PO6
Space group P2_1/c (No. 14), 40 atoms in the conventional cell
Cell: a = 4.890 Å, b = 11.007 Å, c = 12.929 Å, β = 109.65 °
Sn ×4; neighbours 4 O at 2.13–2.33 Å
Sn ×4; neighbours 4 O at 1.97–2.27 Å
Sn ×4; neighbours 4 O at 2.13–2.54 Å
P ×4; neighbours 4 O at 1.51–1.59 Å
O ×4; neighbours 1 P at 1.51 Å, 1 Sn at 2.17 Å
O ×4; neighbours 1 P at 1.59 Å, 2 Sn at 2.09–2.27 Å
O ×4; neighbours 1 P at 1.53 Å, 2 Sn at 2.22–2.54 Å
O ×4; neighbours 1 P at 1.52 Å, 1 Sn at 2.13 Å
O ×4; neighbours 3 Sn at 1.99–2.26 Å
O ×4; neighbours 3 Sn at 1.97–2.33 Å
Volume 163.8 Å³ per formula unit, formation energy -421 kcal/mol